Relaxed crystal structures (calculated, from a machine-learned potential, ±0.07 eV per atom)

UBiTe
Space group P4/nmm (No. 129), 6 atoms in the conventional cell, origin choice 2
Cell: a = 4.404 Å, c = 9.182 Å
U ×2 at 0.2500 0.2500 0.2800
Bi ×2 at 0.7500 0.2500 0.0000
Te ×2 at 0.7500 0.7500 0.3693
Volume 89.1 Å³ per formula unit, formation energy -2.48 eV per formula unit
Same arrangement of atoms: PuSbTe

ThBi3
Space group Pm-3m (No. 221), 4 atoms in the conventional cell
Cell: a = 4.897 Å
Th ×1 at 0.0000 0.0000 0.0000
Bi ×3 at 0.0000 0.5000 0.5000
Volume 117.4 Å³ per formula unit, formation energy -1.64 eV per formula unit
Same arrangement of atoms: CsHo3, UAl3, PuPd3, SrIn3

Th5Bi3
Space group P6_3/mcm (No. 193), 16 atoms in the conventional cell
Cell: a = 9.459 Å, c = 6.430 Å
Th ×4 at 0.6667 0.3333 0.0000
Th ×6 at 0.7477 0.7477 0.7500
Bi ×6 at 0.3886 0.3886 0.7500
Volume 249.2 Å³ per formula unit, formation energy -5.06 eV per formula unit
Same arrangement of atoms: Ho5Tl3, Pr5Sb3, Pu5Pt3, Lu5Pb3

ThBi2
Space group P4/nmm (No. 129), 6 atoms in the conventional cell, origin choice 2
Cell: a = 4.478 Å, c = 9.320 Å
Th ×2 at 0.7500 0.7500 0.7242
Bi ×2 at 0.2500 0.7500 0.0000
Bi ×2 at 0.7500 0.7500 0.3678
Volume 93.5 Å³ per formula unit, formation energy -2.12 eV per formula unit
Same arrangement of atoms: UBi2, YTe2, PuTe2, ErTe2

Th3Bi4
Space group I-43d (No. 220), 28 atoms in the conventional cell
Cell: a = 9.534 Å
Th ×12 at 0.2500 0.1250 0.5000
Bi ×16 at 0.8292 0.3292 0.1708
Volume 216.7 Å³ per formula unit, formation energy -5.85 eV per formula unit
Same arrangement of atoms: U3Bi4

Ti3Bi
Space group P6_3/mmc (No. 194), 8 atoms in the conventional cell
Cell: a = 5.941 Å, c = 4.810 Å
Ti ×6 at 0.3214 0.1607 0.7500
Bi ×2 at 0.6667 0.3333 0.2500
Volume 73.5 Å³ per formula unit, formation energy -0.63 eV per formula unit
Same arrangement of atoms: Tc3Pd, CaSm3, Ga3Ge, Ba3Bi

Ti8Bi9
Space group P4/nmm (No. 129), 34 atoms in the conventional cell, origin choice 2
Cell: a = 10.228 Å, c = 7.348 Å
Ti ×2 at 0.2500 0.2500 0.4178
Ti ×8 at 0.2500 0.6069 0.8459
Ti ×2 at 0.7500 0.7500 0.0740
Ti ×4 at 0.0000 0.0000 0.0000
Bi ×8 at 0.4143 0.4143 0.6521
Bi ×8 at 0.4895 0.2500 0.1900
Bi ×2 at 0.2500 0.7500 0.5000
Volume 384.4 Å³ per formula unit, formation energy -4.49 eV per formula unit

Ti2Bi
Space group I4/mmm (No. 139), 12 atoms in the conventional cell
Cell: a = 4.057 Å, c = 14.583 Å
Ti ×4 at 0.0000 0.0000 0.8408
Ti ×4 at 0.0000 0.5000 0.5000
Bi ×4 at 0.0000 0.0000 0.6444
Volume 60.0 Å³ per formula unit, formation energy -0.74 eV per formula unit
Same arrangement of atoms: Sr2Bi, Ca2Bi, Sr2Sb, Ca2As